Crystal structure (calculated, from a machine-learned potential, ±3 kJ/mol per atom)

Li2Cu2Si2O7
Space group P2_1/c (No. 14), 52 atoms in the conventional cell
Cell: a = 5.421 Å, b = 13.053 Å, c = 9.544 Å, β = 124.53 °
Li ×4 at 0.7509 0.3537 0.5921; neighbours 3 O at 1.92–2.13 Å
Li ×4 at 0.4805 0.7498 0.6959; neighbours 4 O at 2.04–2.12 Å
Cu ×4 at 0.9428 0.0850 0.5907; neighbours 5 O at 1.90–2.44 Å
Cu ×4 at 0.3320 0.4891 0.6848; neighbours 4 O at 1.89–2.12 Å
Si ×4 at 0.7248 0.8845 0.5551; neighbours 4 O at 1.60–1.65 Å
Si ×4 at 0.8771 0.6718 0.5670; neighbours 4 O at 1.61–1.65 Å
O ×4 at 0.9391 0.7944 0.5580; neighbours 2 Si at 1.64 Å, 1 Cu at 2.44 Å
O ×4 at 0.5883 0.1676 0.5044; neighbours 1 Si at 1.60 Å, 1 Cu at 1.93 Å, 1 Li at 2.04 Å
O ×4 at 0.2827 0.0289 0.5735; neighbours 1 Si at 1.65 Å, 3 Cu at 2.00–2.12 Å
O ×4 at 0.1858 0.6230 0.6066; neighbours 1 Si at 1.62 Å, 1 Cu at 1.89 Å, 2 Li at 2.12–2.13 Å
O ×4 at 0.4151 0.3630 0.6198; neighbours 1 Si at 1.64 Å, 1 Cu at 1.90 Å, 2 Li at 1.99–2.11 Å
O ×4 at 0.7975 0.6585 0.7046; neighbours 1 Si at 1.61 Å, 1 Cu at 1.90 Å, 1 Li at 2.05 Å
O ×4 at 0.9112 0.9353 0.7428; neighbours 1 Si at 1.62 Å, 1 Li at 1.92 Å, 1 Cu at 1.93 Å
Volume 139.1 Å³ per formula unit, formation energy -2787 kJ/mol